Relaxed crystal structures (calculated, ±5 kJ/mol per atom)

LiSr2Fe2N3
Space group C2/c (No. 15), 32 atoms in the conventional cell
Cell: a = 6.533 Å, b = 11.359 Å, c = 6.525 Å, β = 93.15 °
Sr ×8 at 0.7461 0.5675 0.9005; neighbours 5 N at 2.57–2.75 Å
Li ×4 at 0.0000 0.8152 0.7500; neighbours 2 N at 1.97 Å
Fe ×8 at 0.1308 0.7038 0.1069; neighbours 3 N at 1.87–1.91 Å, 2 Fe at 2.39–2.60 Å
N ×4 at 0.5000 0.9148 0.7500; neighbours 2 Fe at 1.87 Å, 4 Sr at 2.63–2.75 Å
N ×8 at 0.6360 0.6385 0.5155; neighbours 2 Fe at 1.89–1.91 Å, 1 Li at 1.97 Å, 3 Sr at 2.57–2.71 Å
Volume 120.9 Å³ per formula unit, formation energy -433 kJ/mol

---

Na14Zn4Ta4Si9S3O48
Space group P1 (No. 1), 246 atoms in the conventional cell
Cell: a = 8.870 Å, b = 15.644 Å, c = 21.922 Å, α = 89.87 °, β = 89.91 °, γ = 89.57 °
Na: neighbours 5 to 8 O at 2.16–3.04 Å
Ta: neighbours 6 O at 1.83–2.49 Å
Zn: neighbours 4 to 6 O at 1.88–2.35 Å
Si: neighbours 4 O at 1.57–1.72 Å
S: neighbours 4 O at 1.44–1.54 Å
O: neighbours 0 to 1 Si at 1.57–1.72 Å, 0 to 1 Zn at 1.88–2.35 Å, 0 to 4 Na at 2.16–3.04 Å, 0 to 1 Ta at 1.83–2.49 Å, 0 to 1 S at 1.44–1.54 Å
Volume 1013.9 Å³ per formula unit, formation energy -20102 kJ/mol